Crystal structures (calculated, machine-learned potential, ±0.03 eV/atom)

Cd4Se4O15
Space group P2_1 (No. 4), 46 atoms in the conventional cell
Cell: a = 9.213 Å, b = 8.993 Å, c = 9.655 Å, β = 113.40 °
Cd ×2 at 0.8245 0.1666 0.4909
Cd ×2 at 0.4886 0.1654 0.8314
Cd ×2 at 0.8102 0.7570 0.5496
Cd ×2 at 0.4347 0.2643 0.1643
Se ×2 at 0.8525 0.0038 0.8331
Se ×2 at 0.7325 0.9818 0.1580
Se ×2 at 0.1531 0.9781 0.7164
Se ×2 at 0.5641 0.3405 0.5344
O ×2 at 0.8126 0.9883 0.6496
O ×2 at 0.6747 0.0003 0.8403
O ×2 at 0.9080 0.8140 0.8840
O ×2 at 0.7587 0.9626 0.3381
O ×2 at 0.5739 0.0988 0.0842
O ×2 at 0.6487 0.8129 0.0844
O ×2 at 0.3457 0.9586 0.7506
O ×2 at 0.0904 0.1016 0.5715
O ×2 at 0.0774 0.8134 0.6336
O ×2 at 0.5616 0.2142 0.4006
O ×2 at 0.7490 0.3095 0.6562
O ×2 at 0.4463 0.2439 0.6044
O ×2 at 0.7422 0.3360 0.9637
O ×2 at 0.2345 0.9569 0.0779
O ×2 at 0.7840 0.7204 0.7757
Volume 367.1 Å³ per formula unit, formation energy -0.954 eV/atom

---

LaPrCr2O6
Space group Pmc2_1 (No. 26), 20 atoms in the conventional cell
Cell: a = 7.720 Å, b = 5.456 Å, c = 5.484 Å
La ×2 at 0.5000 0.2429 0.4658
Pr ×2 at 0.0000 0.2569 0.5395
Cr ×4 at 0.7522 0.7505 0.5003
O ×2 at 0.0000 0.1713 0.9821
O ×2 at 0.5000 0.3203 0.0117
O ×4 at 0.2860 0.0371 0.7132
O ×4 at 0.7933 0.4632 0.2869
Volume 115.5 Å³ per formula unit, formation energy -3.162 eV/atom

* * *

Crystal structures (±5 kJ/mol per atom)

BeHoNF6
Space group P2_1/m (No. 11), 18 atoms in the conventional cell
Cell: a = 6.672 Å, b = 5.749 Å, c = 7.588 Å, β = 114.83 °
Ho ×2 at 0.3775 0.2500 0.7672
Be ×2 at 0.7873 0.2500 0.5620
N ×2 at 0.2773 0.2500 0.1426
F ×4 at 0.7399 0.4664 0.4292
F ×2 at 0.6386 0.2500 0.6705
F ×4 at 0.6427 0.5535 0.9522
F ×2 at 0.0309 0.2500 0.7074
Volume 132.1 Å³ per formula unit, formation energy -2271 kJ/mol

LiCr2P3O12
Space group I4_1/acd (No. 142), 144 atoms in the conventional cell, origin choice 2
Cell: a = 11.337 Å, c = 11.469 Å
Li ×8 at 0.5000 0.2500 0.3750
Cr ×16 at 0.0000 0.0000 0.0000
P ×16 at 0.1240 0.0000 0.7500
P ×8 at 0.0000 0.7500 0.6250
O ×32 at 0.4535 0.1559 0.0403
O ×32 at 0.0429 0.4520 0.1540
O ×32 at 0.2926 0.5973 0.7955
Volume 184.2 Å³ per formula unit, formation energy -3925 kJ/mol
Same arrangement of atoms: MgCr2Si3O12, CaCr2Si3O12

Sm2MnTiO6
Space group P2_1/c (No. 14), 20 atoms in the conventional cell
Cell: a = 5.411 Å, b = 5.709 Å, c = 9.429 Å, β = 124.67 °
Sm ×4 at 0.7319 0.9358 0.2482
Ti ×2 at 0.0000 0.0000 0.0000
Mn ×2 at 0.5000 0.5000 0.0000
O ×4 at 0.8710 0.5422 0.2614
O ×4 at 0.6536 0.8165 0.9476
O ×4 at 0.7596 0.2103 0.4394
Volume 119.8 Å³ per formula unit, formation energy -3247 kJ/mol

Na3P4O12
Space group P2_1/c (No. 14), 76 atoms in the conventional cell
Cell: a = 8.448 Å, b = 9.971 Å, c = 13.916 Å, β = 125.62 °
Na ×4 at 0.1719 0.5262 0.7481
Na ×4 at 0.8790 0.4779 0.8322
Na ×4 at 0.6453 0.5034 0.9565
P ×4 at 0.8967 0.7735 0.9785
P ×4 at 0.5070 0.7577 0.7624
P ×4 at 0.4255 0.2193 0.9162
P ×4 at 0.1421 0.7806 0.8916
O ×4 at 0.7001 0.8359 0.8671
O ×4 at 0.8880 0.6255 0.9750
O ×4 at 0.0515 0.1569 0.9098
O ×4 at 0.4002 0.1791 0.7970
O ×4 at 0.6309 0.3607 0.8205
O ×4 at 0.4463 0.6556 0.8114
O ×4 at 0.3615 0.8267 0.9857
O ×4 at 0.3082 0.1127 0.9297
O ×4 at 0.3885 0.3635 0.9182
O ×4 at 0.0540 0.8304 0.9621
O ×4 at 0.1321 0.6321 0.8816
O ×4 at 0.0557 0.8658 0.7861
Volume 238.2 Å³ per formula unit, formation energy -4275 kJ/mol

RbAuC4S4O12F12
Space group P2_1/c (No. 14), 136 atoms in the conventional cell
Cell: a = 9.107 Å, b = 21.053 Å, c = 14.023 Å, β = 130.03 °
Rb ×4 at 0.9094 0.7522 0.8937
Au ×4 at 0.4086 0.7501 0.3930
C ×4 at 0.4275 0.5817 0.2544
C ×4 at 0.1155 0.9175 0.2615
C ×4 at 0.7077 0.9169 0.5286
C ×4 at 0.3960 0.5829 0.5390
S ×4 at 0.4627 0.6661 0.5872
S ×4 at 0.0783 0.8361 0.2028
S ×4 at 0.3541 0.6640 0.2007
S ×4 at 0.7410 0.8349 0.5837
O ×4 at 0.2824 0.8162 0.2611
O ×4 at 0.5356 0.8164 0.5246
O ×4 at 0.2702 0.6836 0.2622
O ×4 at 0.5469 0.6843 0.5253
O ×4 at 0.9650 0.8421 0.0718
O ×4 at 0.2055 0.6600 0.0696
O ×4 at 0.8550 0.8399 0.7149
O ×4 at 0.6100 0.6639 0.7185
O ×4 at 0.8056 0.7996 0.5301
O ×4 at 0.2882 0.6995 0.5317
O ×4 at 0.0113 0.8007 0.2549
O ×4 at 0.5266 0.6981 0.2533
F ×4 at 0.5566 0.5803 0.3774
F ×4 at 0.5901 0.9183 0.4056
F ×4 at 0.2319 0.9168 0.3845
F ×4 at 0.2686 0.5787 0.4164
F ×4 at 0.5043 0.5587 0.2073
F ×4 at 0.9473 0.9409 0.2173
F ×4 at 0.8766 0.9398 0.5735
F ×4 at 0.3208 0.5603 0.5873
F ×4 at 0.1892 0.9533 0.2243
F ×4 at 0.2780 0.5468 0.2162
F ×4 at 0.5503 0.5497 0.5812
F ×4 at 0.6368 0.9518 0.5688
Volume 514.6 Å³ per formula unit, formation energy -4825 kJ/mol

K3TbH2Si3O10
Space group Pnma (No. 62), 76 atoms in the conventional cell
Cell: a = 13.164 Å, b = 13.466 Å, c = 5.882 Å
K ×4 at 0.6262 0.7500 0.9228
K ×8 at 0.6372 0.5173 0.5866
Tb ×4 at 0.5428 0.2500 0.5841
Si ×8 at 0.5996 0.1019 0.0861
Si ×4 at 0.7466 0.7500 0.4207
H ×8 at 0.5741 0.5619 0.1107
O ×8 at 0.5321 0.1290 0.8662
O ×8 at 0.5437 0.1268 0.3209
O ×4 at 0.6260 0.7500 0.4368
O ×8 at 0.6331 0.5176 0.0829
O ×4 at 0.7081 0.2500 0.6698
O ×8 at 0.7125 0.1533 0.0685
Volume 260.7 Å³ per formula unit, formation energy -5113 kJ/mol

Nb7P4
Space group C2/m (No. 12), 44 atoms in the conventional cell
Cell: a = 14.921 Å, b = 3.425 Å, c = 13.827 Å, β = 104.69 °
Nb ×4 at 0.3376 0.0000 0.0279
Nb ×4 at 0.0034 0.0000 0.6655
Nb ×4 at 0.1755 0.0000 0.5412
Nb ×4 at 0.2904 0.5000 0.1997
Nb ×4 at 0.3048 0.5000 0.6879
Nb ×4 at 0.0688 0.5000 0.1731
Nb ×2 at 0.0000 0.5000 0.5000
Nb ×2 at 0.0000 0.0000 0.0000
P ×4 at 0.4364 0.5000 0.1507
P ×4 at 0.1305 0.5000 0.6649
P ×4 at 0.1262 0.5000 0.3987
P ×4 at 0.3258 0.5000 0.8877
Volume 170.9 Å³ per formula unit, formation energy -1038 kJ/mol

AlHO2
Space group Pnma (No. 62), 16 atoms in the conventional cell
Cell: a = 8.420 Å, b = 2.841 Å, c = 4.859 Å
Al ×4 at 0.6487 0.7500 0.3913
H ×4 at 0.9287 0.2500 0.3668
O ×4 at 0.0024 0.2500 0.2087
O ×4 at 0.2589 0.2500 0.9531
Volume 29.1 Å³ per formula unit, formation energy -1013 kJ/mol